# Crystal structures (computed, machine-learned potential, ±3 kJ/mol per atom)

### Li4Ti5V3O16
Space group Cm (No. 8), 56 atoms in the conventional cell
Cell: a = 10.125 Å, b = 5.839 Å, c = 9.456 Å, β = 90.13 °
Li ×2; neighbours 4 O at 1.94 Å
Li ×2; neighbours 4 O at 1.76–1.99 Å
Li ×2; neighbours 4 O at 1.76–1.95 Å
Li ×2; neighbours 4 O at 1.94–1.97 Å
Ti ×4; neighbours 6 O at 1.90–2.11 Å, 1 V at 2.77 Å, 1 Ti at 2.87 Å
Ti ×2; neighbours 6 O at 1.89–2.13 Å
Ti ×2; neighbours 6 O at 1.89–2.10 Å, 2 V at 2.82 Å
Ti ×2; neighbours 6 O at 1.88–2.12 Å
V ×2; neighbours 6 O at 2.00–2.08 Å, 2 Ti at 2.77 Å
V ×4; neighbours 6 O at 1.96–2.06 Å, 1 Ti at 2.82 Å, 1 V at 2.83 Å
O ×4; neighbours 2 Ti at 1.91–2.10 Å, 1 Li at 1.95 Å, 1 V at 2.06 Å
O ×2; neighbours 3 Ti at 1.97–2.13 Å, 1 Li at 1.97 Å
O ×2; neighbours 2 Ti at 1.94 Å, 1 Li at 1.94 Å, 1 V at 2.00 Å
O ×2; neighbours 1 Li at 1.76 Å, 2 Ti at 1.93 Å, 1 V at 2.00 Å
O ×2; neighbours 1 Li at 1.76 Å, 1 Ti at 1.92 Å, 2 V at 1.96 Å
O ×4; neighbours 2 Ti at 1.90–2.07 Å, 1 Li at 1.95 Å, 1 V at 2.04 Å
O ×2; neighbours 1 Li at 1.99 Å, 3 Ti at 2.02–2.04 Å
O ×2; neighbours 1 Ti at 1.89 Å, 1 Li at 1.95 Å, 2 V at 2.05 Å
O ×4; neighbours 2 Ti at 1.89–2.12 Å, 1 Li at 1.94 Å, 1 V at 2.04 Å
O ×2; neighbours 1 Li at 1.94 Å, 1 Ti at 1.94 Å, 2 V at 1.96 Å
O ×4; neighbours 2 Ti at 1.88–2.11 Å, 1 Li at 1.94 Å, 1 V at 2.08 Å
O ×2; neighbours 1 Li at 1.94 Å, 1 Ti at 1.98 Å, 2 V at 1.99 Å
Volume 279.5 Å³ per formula unit, formation energy -7842 kJ/mol

---

### NaLuGeO4
Space group Pnma (No. 62), 28 atoms in the conventional cell
Cell: a = 11.225 Å, b = 6.324 Å, c = 5.216 Å
Na ×4; neighbours 6 O at 2.33–2.50 Å
Lu ×4; neighbours 6 O at 2.17–2.30 Å
Ge ×4; neighbours 4 O at 1.72–1.78 Å
O ×4; neighbours 1 Ge at 1.74 Å, 1 Lu at 2.17 Å, 2 Na at 2.39 Å
O ×8; neighbours 1 Ge at 1.78 Å, 2 Lu at 2.21–2.30 Å, 1 Na at 2.50 Å
O ×4; neighbours 1 Ge at 1.72 Å, 1 Lu at 2.21 Å, 2 Na at 2.33 Å
Volume 92.6 Å³ per formula unit, formation energy -1899 kJ/mol

---

### Na5Al3SnP6O24
Space group P1 (No. 1), 117 atoms in the conventional cell
Cell: a = 8.500 Å, b = 8.501 Å, c = 21.317 Å, α = 90.03 °, β = 90.14 °, γ = 119.92 °
Na: neighbours 6 to 8 O at 2.25–3.00 Å
Al: neighbours 6 O at 1.80–2.01 Å
Sn: neighbours 6 O at 1.95–2.08 Å
P: neighbours 4 O at 1.51–1.58 Å
O: neighbours 1 P at 1.51–1.58 Å, 0 to 1 Al at 1.80–2.01 Å, 0 to 3 Na at 2.25–3.00 Å, 0 to 1 Sn at 1.95–2.08 Å
Volume 445.0 Å³ per formula unit, formation energy -10265 kJ/mol